Polymorphs of AgBaMgO2 (computed, ±7 meV/atom)

a) Imm2, 95.6 Å³ per formula unit, relative energy 0 meV/atom; a = 3.388 Å, b = 3.585 Å, c = 15.734 Å
   Ba (0.500, 0.500, 0.617): 6 O at 2.61–2.79 Å
   Mg (0.000, 0.000, 0.427): 2 O at 1.90 Å
   Ag (0.500, 0.500, 0.305): 1 O at 2.11 Å
   O (0.500, 0.000, 0.481): 2 Mg at 1.90 Å, 2 Ba at 2.79 Å
   O (0.000, 0.000, 0.670): 1 Ag at 2.11 Å, 4 Ba at 2.61 Å
b) Pm, 87.8 Å³ per formula unit, relative energy 54 meV/atom; a = 4.302 Å, b = 3.375 Å, c = 6.198 Å, β = 102.6 °
   Ba (0.816, 0.500, 0.495): 4 O at 2.64–2.66 Å
   Mg (0.354, 0.500, 0.946): 3 O at 1.98–2.07 Å
   Ag (0.898, 0.000, 0.057): 3 O at 2.35–2.44 Å
   O (0.238, 0.500, 0.239): 1 Mg at 1.98 Å, 2 Ag at 2.35 Å, 2 Ba at 2.64–2.66 Å
   O (0.194, 0.000, 0.763): 2 Mg at 2.07 Å, 1 Ag at 2.44 Å, 2 Ba at 2.66 Å


Polymorphs of AgBrO2 (±0.6 kcal/mol)

1) P2_1/m, 87.3 Å³ per formula unit, energy above the lowest 0.0 kcal/mol; a = 3.941 Å, b = 3.857 Å, c = 11.626 Å, β = 98.7 °
   Ag (0.669, 0.250, 0.907): 5 Br at 2.78–2.84 Å
   Br (0.851, 0.250, 0.148): 5 Ag at 2.78–2.84 Å
   O (0.261, 0.250, 0.575): 1 O at 1.21 Å
   O (0.453, 0.750, 0.371): 1 O at 1.21 Å
2) P1, 100.4 Å³ per formula unit, energy above the lowest 4.5 kcal/mol; a = 4.480 Å, b = 4.487 Å, c = 5.752 Å, α = 89.4 °, β = 90.0 °, γ = 60.3 °
   Ag (0.666, 0.429, 0.041): 3 Br at 2.58–2.60 Å
   Br (0.334, 0.091, 0.039): 3 Ag at 2.58–2.60 Å
   O (0.999, 0.728, 0.539): 1 O at 1.21 Å
   O (0.861, 0.037, 0.540): 1 O at 1.21 Å
3) P1, 93.3 Å³ per formula unit, energy above the lowest 2.7 kcal/mol; a = 4.227 Å, b = 5.344 Å, c = 8.631 Å, α = 87.9 °, β = 75.9 °, γ = 80.8 °
   Ag (0.656, 0.944, 0.465): 3 Br at 2.56–2.71 Å
   Ag (0.120, 0.444, 0.535): 3 Br at 2.56–2.71 Å
   Br (0.600, 0.265, 0.687): 3 Ag at 2.56–2.71 Å
   Br (0.287, 0.764, 0.313): 3 Ag at 2.56–2.71 Å
   O (0.870, 0.739, 0.895): 1 O at 1.21 Å
   O (0.051, 0.300, 0.100): 1 O at 1.21 Å
   O (0.132, 0.805, 0.892): 1 O at 1.21 Å
   O (0.784, 0.238, 0.113): 1 O at 1.21 Å


Polymorphs of AgBrO4 (±0.9 kcal/mol)

A) P2_1/c, 86.6 Å³ per formula unit, relative energy 0.9 kcal/mol; a = 5.874 Å, b = 8.171 Å, c = 8.959 Å, β = 126.3 °
   Ag (0.077, 0.558, 0.326): 6 O at 2.42–2.74 Å
   Br (0.589, 0.689, 0.823): 4 O at 1.60–1.62 Å
   O (0.266, 0.787, 0.252): 1 Br at 1.62 Å, 1 Ag at 2.46 Å
   O (0.588, 0.639, 0.647): 1 Br at 1.62 Å, 2 Ag at 2.44–2.74 Å
   O (0.757, 0.862, 0.899): 1 Br at 1.62 Å, 2 Ag at 2.42–2.59 Å
   O (0.259, 0.050, 0.521): 1 Br at 1.60 Å, 1 Ag at 2.51 Å
B) Pnma, 83.1 Å³ per formula unit, relative energy 1.1 kcal/mol; a = 8.001 Å, b = 5.609 Å, c = 7.408 Å
   Ag (0.690, 0.250, 0.208): 6 O at 2.49–2.61 Å
   Br (0.559, 0.250, 0.683): 4 O at 1.61 Å
   O (0.561, 0.486, 0.810): 1 Br at 1.62 Å, 2 Ag at 2.49–2.59 Å
   O (0.392, 0.250, 0.561): 1 Br at 1.61 Å, 1 Ag at 2.57 Å
   O (0.224, 0.250, 0.942): 1 Br at 1.61 Å, 1 Ag at 2.61 Å
C) I4_1/a, 81.4 Å³ per formula unit, relative energy 0.0 kcal/mol; a = 5.092 Å, c = 12.549 Å; origin choice 2
   Ag (0.000, 0.750, 0.875): 8 O at 2.52–2.70 Å
   Br (0.000, 0.750, 0.375): 4 O at 1.62 Å
   O (0.231, 0.624, 0.447): 1 Br at 1.62 Å, 2 Ag at 2.52–2.70 Å